## Relaxed crystal structure (calculated, ±0.03 eV per atom)

HgSnF6
Space group R-3 (No. 148), 24 atoms in the conventional cell
Cell: a = 5.219 Å, c = 15.174 Å
Sn ×3 at 0.3333 0.6667 0.6667
Hg ×3 at 0.0000 0.0000 0.5000
F ×18 at 0.3610 0.0311 0.4089
Volume 119.3 Å³ per formula unit, formation energy -18.02 eV per formula unit